Crystal structures (calculated, machine-learned potential, ±0.05 eV per atom)

Na2H14GeS3O7
Space group P-1 (No. 2), 54 atoms in the conventional cell
Cell: a = 6.981 Å, b = 9.380 Å, c = 10.077 Å, α = 92.73 °, β = 94.27 °, γ = 106.76 °
Na ×2 at 0.2089 0.1375 0.5586
Na ×2 at 0.4006 0.0233 0.8426
Ge ×2 at 0.0618 0.4093 0.1119
H ×2 at 0.0522 0.0775 0.2817
H ×2 at 0.2390 0.7486 0.2235
H ×2 at 0.0459 0.6486 0.4246
H ×2 at 0.4700 0.3288 0.7635
H ×2 at 0.5679 0.3654 0.4947
H ×2 at 0.3196 0.1593 0.0766
H ×2 at 0.4054 0.3465 0.3782
H ×2 at 0.5623 0.1157 0.3963
H ×2 at 0.0597 0.3646 0.4447
H ×2 at 0.2657 0.3020 0.8184
H ×2 at 0.7876 0.1485 0.4198
H ×2 at 0.5386 0.2457 0.0556
H ×2 at 0.1466 0.9525 0.3062
H ×2 at 0.1770 0.8410 0.1134
S ×2 at 0.7834 0.4828 0.0647
S ×2 at 0.9988 0.1714 0.0856
S ×2 at 0.2272 0.5180 0.2990
O ×2 at 0.4633 0.2908 0.4405
O ×2 at 0.2587 0.8504 0.1985
O ×2 at 0.4501 0.1459 0.0617
O ×2 at 0.6678 0.0695 0.3844
O ×2 at 0.0012 0.7065 0.4917
O ×2 at 0.0766 0.0145 0.3512
O ×2 at 0.3442 0.2514 0.7695
Volume 314.2 Å³ per formula unit, formation energy -29.87 eV per formula unit

Na2H16GeSe3O8
Space group P2_1/c (No. 14), 120 atoms in the conventional cell
Cell: a = 9.848 Å, b = 11.698 Å, c = 11.992 Å, β = 92.86 °
Na ×4 at 0.0657 0.3445 0.8489
Na ×4 at 0.1410 0.1484 0.6777
Ge ×4 at 0.6153 0.0967 0.9845
H ×4 at 0.2221 0.1282 0.9052
H ×4 at 0.3308 0.2179 0.8780
H ×4 at 0.8370 0.4325 0.7218
H ×4 at 0.7834 0.3970 0.8354
H ×4 at 0.9083 0.1069 0.5376
H ×4 at 0.9268 0.2383 0.5318
H ×4 at 0.1353 0.4024 0.6136
H ×4 at 0.2645 0.3638 0.6753
H ×4 at 0.9280 0.1329 0.8528
H ×4 at 0.8612 0.1797 0.7447
H ×4 at 0.4200 0.1494 0.5646
H ×4 at 0.4086 0.0664 0.6644
H ×4 at 0.2599 0.5327 0.8746
H ×4 at 0.2662 0.4682 0.9877
H ×4 at 0.6482 0.1984 0.6178
H ×4 at 0.6308 0.2057 0.7469
Se ×4 at 0.4870 0.0416 0.1424
Se ×4 at 0.5675 0.2804 0.9243
Se ×4 at 0.8423 0.0597 0.0239
O ×4 at 0.2358 0.1979 0.8630
O ×4 at 0.8530 0.4423 0.8021
O ×4 at 0.9757 0.1665 0.5273
O ×4 at 0.1672 0.3508 0.6727
O ×4 at 0.9490 0.1733 0.7849
O ×4 at 0.3555 0.1053 0.6060
O ×4 at 0.2049 0.4905 0.9253
O ×4 at 0.6827 0.1691 0.6897
Volume 345.0 Å³ per formula unit, formation energy -32.56 eV per formula unit

Na2SnH2Ge2O8
Space group P-1 (No. 2), 30 atoms in the conventional cell
Cell: a = 5.508 Å, b = 5.833 Å, c = 11.300 Å, α = 88.00 °, β = 79.72 °, γ = 75.74 °
Na ×2 at 0.7631 0.4189 0.5623
Na ×2 at 0.5090 0.1749 0.8497
Sn ×1 at 0.0000 0.0000 0.0000
Sn ×1 at 0.5000 0.0000 0.5000
Ge ×2 at 0.3201 0.7167 0.7502
Ge ×2 at 0.8247 0.5607 0.8750
H ×2 at 0.1874 0.2999 0.6447
H ×2 at 0.8426 0.9796 0.6254
O ×2 at 0.7469 0.8329 0.9468
O ×2 at 0.7806 0.3222 0.9637
O ×2 at 0.1381 0.5051 0.7916
O ×2 at 0.6297 0.5583 0.7670
O ×2 at 0.2038 0.9758 0.8314
O ×2 at 0.3410 0.7496 0.5969
O ×2 at 0.1882 0.2617 0.5619
O ×2 at 0.6650 0.0619 0.6405
Volume 173.1 Å³ per formula unit, formation energy -28.30 eV per formula unit

Na4Zr2HGe5O16
Space group P2/c (No. 13), 56 atoms in the conventional cell
Cell: a = 7.004 Å, b = 5.432 Å, c = 21.110 Å, β = 106.68 °
Na ×4 at 0.8882 0.7405 0.0268
Na ×4 at 0.7418 0.5155 0.7076
Zr ×4 at 0.6149 0.2643 0.9113
Ge ×2 at 0.5000 0.9996 0.7500
Ge ×4 at 0.6914 0.7897 0.5774
Ge ×4 at 0.8543 0.7534 0.8645
H ×2 at 0.0000 0.1547 0.7500
O ×4 at 0.8439 0.4512 0.8875
O ×4 at 0.5372 0.8240 0.1872
O ×4 at 0.7598 0.6695 0.5107
O ×4 at 0.6190 0.9060 0.0636
O ×4 at 0.7000 0.7942 0.7824
O ×4 at 0.8132 0.9644 0.9203
O ×4 at 0.5325 0.5978 0.6039
O ×4 at 0.9075 0.7853 0.6475
Volume 384.7 Å³ per formula unit, formation energy -63.48 eV per formula unit

H18Ge7O23
Space group P1 (No. 1), 48 atoms in the conventional cell
Cell: a = 7.672 Å, b = 7.714 Å, c = 7.725 Å, α = 90.81 °, β = 90.82 °, γ = 90.47 °
Ge ×1 at 0.8555 0.1518 0.8243
Ge ×1 at 0.8473 0.8913 0.0834
Ge ×1 at 0.1162 0.1691 0.1032
Ge ×1 at 0.1226 0.8874 0.8268
Ge ×1 at 0.9945 0.0348 0.4698
Ge ×1 at 0.9915 0.5353 0.9644
Ge ×1 at 0.4749 0.0221 0.9880
H ×1 at 0.4465 0.9099 0.6230
H ×1 at 0.6160 0.9412 0.5178
H ×1 at 0.9233 0.7627 0.3599
H ×1 at 0.0790 0.5989 0.5254
H ×1 at 0.0721 0.5104 0.3400
H ×1 at 0.4432 0.4059 0.0833
H ×1 at 0.6071 0.5287 0.0951
H ×1 at 0.3324 0.2285 0.5191
H ×1 at 0.2614 0.2455 0.7052
H ×1 at 0.5323 0.1933 0.7444
H ×1 at 0.7101 0.3073 0.4623
H ×1 at 0.7989 0.4759 0.4139
H ×1 at 0.5187 0.6013 0.8395
H ×1 at 0.7382 0.4586 0.7900
H ×1 at 0.4864 0.4765 0.6879
H ×1 at 0.5294 0.5418 0.4181
H ×1 at 0.4297 0.6090 0.2556
H ×1 at 0.4586 0.7462 0.4295
O ×1 at 0.0980 0.1515 0.8449
O ×1 at 0.8663 0.1408 0.0734
O ×1 at 0.8648 0.9098 0.8395
O ×1 at 0.0992 0.9158 0.0727
O ×1 at 0.8362 0.1448 0.5882
O ×1 at 0.8498 0.3977 0.8303
O ×1 at 0.6069 0.1540 0.8424
O ×1 at 0.8744 0.8804 0.3349
O ×1 at 0.8447 0.6565 0.0823
O ×1 at 0.6147 0.9017 0.1092
O ×1 at 0.1117 0.1686 0.3393
O ×1 at 0.1076 0.4054 0.1019
O ×1 at 0.3542 0.1743 0.0969
O ×1 at 0.1226 0.9031 0.5939
O ×1 at 0.1126 0.6523 0.8206
O ×1 at 0.3589 0.8999 0.8368
O ×1 at 0.4931 0.9158 0.5058
O ×1 at 0.0069 0.5791 0.4230
O ×1 at 0.4815 0.5267 0.0776
O ×1 at 0.3617 0.2745 0.6334
O ×1 at 0.6877 0.4147 0.4026
O ×1 at 0.5735 0.5568 0.7356
O ×1 at 0.4301 0.6207 0.3861
Volume 457.1 Å³ per formula unit, formation energy -68.92 eV per formula unit

HGe7O20
Space group P1 (No. 1), 28 atoms in the conventional cell
Cell: a = 7.014 Å, b = 7.756 Å, c = 8.362 Å, α = 90.23 °, β = 90.11 °, γ = 93.26 °
Ge ×1 at 0.9936 0.4585 0.5130
Ge ×1 at 0.4953 0.9690 0.4894
Ge ×1 at 0.5211 0.4845 0.0024
Ge ×1 at 0.3521 0.6388 0.3158
Ge ×1 at 0.3513 0.3240 0.6911
Ge ×1 at 0.6515 0.2676 0.2948
Ge ×1 at 0.6577 0.6496 0.6767
H ×1 at 0.6788 0.6865 0.2818
O ×1 at 0.1277 0.5411 0.3561
O ×1 at 0.3117 0.8390 0.4052
O ×1 at 0.3688 0.6138 0.1078
O ×1 at 0.1119 0.3325 0.6471
O ×1 at 0.4336 0.1407 0.6070
O ×1 at 0.3853 0.3269 0.8965
O ×1 at 0.8140 0.3178 0.4412
O ×1 at 0.6245 0.0453 0.3198
O ×1 at 0.6857 0.3641 0.1104
O ×1 at 0.8896 0.6187 0.6193
O ×1 at 0.6246 0.8623 0.6311
O ×1 at 0.6605 0.6246 0.8847
O ×1 at 0.4621 0.5136 0.6137
O ×1 at 0.6016 0.6220 0.3601
O ×1 at 0.2171 0.8138 0.8090
O ×1 at 0.4041 0.3349 0.3272
O ×1 at 0.7942 0.2124 0.8159
O ×1 at 0.9067 0.7673 0.1542
O ×1 at 0.1032 0.9241 0.8193
O ×1 at 0.2717 0.2066 0.3094
Volume 454.2 Å³ per formula unit, formation energy -33.32 eV per formula unit

H18Ge7O23
Space group P1 (No. 1), 48 atoms in the conventional cell
Cell: a = 7.503 Å, b = 7.858 Å, c = 7.862 Å, α = 89.35 °, β = 89.74 °, γ = 89.77 °
Ge ×1 at 0.8403 0.8767 0.1332
Ge ×1 at 0.1056 0.8378 0.8135
Ge ×1 at 0.1123 0.1526 0.1277
Ge ×1 at 0.8437 0.1548 0.8721
Ge ×1 at 0.4591 0.0210 0.9696
Ge ×1 at 0.9655 0.0120 0.4786
Ge ×1 at 0.9587 0.5159 0.9964
H ×1 at 0.5850 0.2376 0.4021
H ×1 at 0.1639 0.8337 0.2189
H ×1 at 0.2249 0.2930 0.7511
H ×1 at 0.5603 0.7440 0.0410
H ×1 at 0.7224 0.6609 0.5480
H ×1 at 0.3653 0.6330 0.4382
H ×1 at 0.0980 0.4415 0.2659
H ×1 at 0.7823 0.2384 0.5583
H ×1 at 0.5732 0.4808 0.9582
H ×1 at 0.3893 0.5619 0.9154
H ×1 at 0.3338 0.0739 0.4252
H ×1 at 0.4738 0.9542 0.5091
H ×1 at 0.0220 0.5657 0.4825
H ×1 at 0.1858 0.4450 0.5131
H ×1 at 0.6243 0.4323 0.4213
H ×1 at 0.5103 0.7046 0.3169
H ×1 at 0.7845 0.5271 0.6815
H ×1 at 0.3776 0.2495 0.6293
O ×1 at 0.8518 0.1125 0.1102
O ×1 at 0.0995 0.8921 0.1296
O ×1 at 0.8876 0.9013 0.8817
O ×1 at 0.0866 0.1676 0.8957
O ×1 at 0.5896 0.8622 0.0875
O ×1 at 0.8167 0.8942 0.3618
O ×1 at 0.8435 0.6497 0.1299
O ×1 at 0.3290 0.8876 0.8497
O ×1 at 0.1024 0.8780 0.5952
O ×1 at 0.1129 0.6191 0.8653
O ×1 at 0.3518 0.1441 0.1174
O ×1 at 0.1078 0.1375 0.3571
O ×1 at 0.0865 0.3909 0.1440
O ×1 at 0.6091 0.1267 0.8438
O ×1 at 0.8637 0.1559 0.6251
O ×1 at 0.8140 0.3879 0.8851
O ×1 at 0.4890 0.5678 0.9926
O ×1 at 0.4482 0.0717 0.4821
O ×1 at 0.1318 0.5238 0.4283
O ×1 at 0.6795 0.3211 0.4162
O ×1 at 0.4893 0.6675 0.4324
O ×1 at 0.8265 0.6145 0.6039
O ×1 at 0.3064 0.3448 0.6689
Volume 463.5 Å³ per formula unit, formation energy -68.25 eV per formula unit

H18Ge7O23
Space group P1 (No. 1), 48 atoms in the conventional cell
Cell: a = 7.627 Å, b = 7.734 Å, c = 7.774 Å, α = 91.52 °, β = 90.73 °, γ = 90.60 °
Ge ×1 at 0.8463 0.8831 0.1325
Ge ×1 at 0.8488 0.1524 0.8539
Ge ×1 at 0.1283 0.8741 0.8689
Ge ×1 at 0.1189 0.1503 0.1446
Ge ×1 at 0.9776 0.0085 0.4884
Ge ×1 at 0.0045 0.5022 0.9861
Ge ×1 at 0.4865 0.0222 0.0010
H ×1 at 0.7999 0.7974 0.7939
H ×1 at 0.7230 0.5952 0.0584
H ×1 at 0.6184 0.9932 0.5743
H ×1 at 0.0947 0.7387 0.5702
H ×1 at 0.4694 0.2773 0.3123
H ×1 at 0.4880 0.8344 0.4770
H ×1 at 0.4420 0.9310 0.6681
H ×1 at 0.0730 0.5169 0.3930
H ×1 at 0.1330 0.4762 0.5790
H ×1 at 0.4245 0.5577 0.9252
H ×1 at 0.5412 0.3951 0.9164
H ×1 at 0.4996 0.7373 0.2587
H ×1 at 0.4883 0.5836 0.3867
H ×1 at 0.8155 0.5978 0.6111
H ×1 at 0.6636 0.5825 0.7425
H ×1 at 0.6320 0.2955 0.4338
H ×1 at 0.2339 0.2531 0.7323
H ×1 at 0.3648 0.3170 0.5934
O ×1 at 0.0952 0.8966 0.1083
O ×1 at 0.8633 0.8833 0.8754
O ×1 at 0.8705 0.1249 0.1035
O ×1 at 0.0941 0.1139 0.8696
O ×1 at 0.8533 0.8684 0.3595
O ×1 at 0.8418 0.6322 0.1006
O ×1 at 0.6107 0.8771 0.1167
O ×1 at 0.8275 0.1100 0.6216
O ×1 at 0.8738 0.3809 0.8466
O ×1 at 0.6130 0.1540 0.8741
O ×1 at 0.1041 0.8636 0.6197
O ×1 at 0.1324 0.6426 0.8731
O ×1 at 0.3623 0.8960 0.8532
O ×1 at 0.1108 0.1443 0.3768
O ×1 at 0.1147 0.3856 0.1372
O ×1 at 0.3556 0.1455 0.1349
O ×1 at 0.4974 0.9516 0.5541
O ×1 at 0.0565 0.5526 0.5119
O ×1 at 0.5436 0.5190 0.9413
O ×1 at 0.4454 0.6993 0.3644
O ×1 at 0.7224 0.6623 0.6668
O ×1 at 0.5215 0.3479 0.4058
O ×1 at 0.2870 0.3551 0.6842
Volume 458.4 Å³ per formula unit, formation energy -69.20 eV per formula unit